# CuSm3TSe7 in P6_3 (No. 173): T = Si, Ge and Sn (computed, machine-learned potential, ±3 kJ/mol per atom)

| compound | a (Å) | c (Å) | volume per formula unit (Å³) | formation energy from the elements (kJ/mol) |
| --- | --- | --- | --- | --- |
| CuSm3SiSe7 | 10.406 | 5.937 | 278.4 | -1838 |
| CuSm3GeSe7 | 10.403 | 5.998 | 281.1 | -1776 |
| CuSm3SnSe7 | 10.386 | 6.184 | 288.9 | -1779 |